## Relaxed crystal structures (computed, from a machine-learned potential, ±0.03 eV per atom)

### MgFe3OF7
Space group P1 (No. 1), 12 atoms in the conventional cell
Cell: a = 4.641 Å, b = 5.200 Å, c = 5.619 Å, α = 89.35 °, β = 88.49 °, γ = 88.93 °
Mg ×1 at 0.8683 0.8635 0.7838; neighbours 5 F at 1.94–2.06 Å, 1 O at 2.01 Å
Fe ×1 at 0.3846 0.3869 0.9529; neighbours 1 O at 1.90 Å, 5 F at 2.09–2.15 Å
Fe ×1 at 0.8552 0.3843 0.4954; neighbours 1 O at 1.80 Å, 5 F at 1.96–2.05 Å
Fe ×1 at 0.3734 0.8781 0.2815; neighbours 6 F at 1.99–2.13 Å
O ×1 at 0.6509 0.5386 0.7331; neighbours 2 Fe at 1.80–1.90 Å, 1 Mg at 2.01 Å
F ×1 at 0.1423 0.2349 0.2480; neighbours 3 Fe at 2.05–2.13 Å
F ×1 at 0.1028 0.1851 0.7310; neighbours 1 Mg at 2.03 Å, 2 Fe at 2.04–2.13 Å
F ×1 at 0.6067 0.0341 0.0107; neighbours 1 Mg at 1.95 Å, 2 Fe at 2.02–2.11 Å
F ×1 at 0.6611 0.0459 0.5067; neighbours 2 Fe at 1.99–2.07 Å, 1 Mg at 2.06 Å
F ×1 at 0.1360 0.7205 0.0120; neighbours 1 Mg at 1.94 Å, 2 Fe at 2.08 Å
F ×1 at 0.1064 0.6999 0.5089; neighbours 2 Fe at 1.99–2.03 Å, 1 Mg at 2.06 Å
F ×1 at 0.6199 0.5357 0.2436; neighbours 3 Fe at 1.96–2.15 Å
Volume 135.5 Å³ per formula unit, formation energy -32.00 eV per formula unit

### BaYF5
Space group P-1 (No. 2), 42 atoms in the conventional cell
Cell: a = 7.065 Å, b = 8.253 Å, c = 11.117 Å, α = 103.85 °, β = 90.20 °, γ = 96.27 °
Ba ×2 at 0.7584 0.4257 0.0786; neighbours 10 F at 2.58–3.10 Å
Ba ×2 at 0.7433 0.7419 0.4164; neighbours 9 F at 2.54–3.04 Å
Ba ×2 at 0.7504 0.0779 0.7348; neighbours 8 F at 2.48–2.81 Å
Y ×2 at 0.7751 0.2650 0.3787; neighbours 7 F at 2.17–2.29 Å
Y ×2 at 0.7465 0.5681 0.7464; neighbours 9 F at 2.22–2.45 Å
Y ×2 at 0.2521 0.1044 0.9794; neighbours 9 F at 2.24–2.62 Å
F ×2 at 0.8609 0.1163 0.5095; neighbours 1 Y at 2.23 Å, 3 Ba at 2.71–3.04 Å
F ×2 at 0.8766 0.3904 0.8494; neighbours 1 Y at 2.32 Å, 3 Ba at 2.64–2.85 Å
F ×2 at 0.5739 0.1264 0.9538; neighbours 2 Y at 2.29–2.62 Å, 2 Ba at 2.70 Å
F ×2 at 0.5823 0.3138 0.6925; neighbours 1 Y at 2.23 Å, 2 Ba at 2.52–2.54 Å
F ×2 at 0.0613 0.2842 0.0978; neighbours 2 Y at 2.22–2.29 Å, 1 Ba at 2.58 Å
F ×2 at 0.9450 0.4836 0.3199; neighbours 2 Y at 2.28–2.35 Å, 2 Ba at 2.70–2.90 Å
F ×2 at 0.9396 0.0527 0.9161; neighbours 2 Y at 2.28 Å, 1 Ba at 2.48 Å
F ×2 at 0.9111 0.7761 0.6465; neighbours 2 Y at 2.29–2.45 Å, 2 Ba at 2.75–2.81 Å
F ×2 at 0.7428 0.1145 0.1895; neighbours 2 Y at 2.17–2.28 Å, 1 Ba at 3.10 Å
F ×2 at 0.7362 0.4815 0.5328; neighbours 2 Y at 2.20–2.31 Å, 1 Ba at 2.76 Å
F ×2 at 0.6494 0.8224 0.8208; neighbours 2 Y at 2.24 Å, 1 Ba at 2.55 Å
F ×2 at 0.5792 0.4215 0.3031; neighbours 2 Y at 2.28–2.38 Å, 2 Ba at 2.77–2.81 Å
F ×2 at 0.3900 0.4010 0.0625; neighbours 2 Y at 2.31–2.49 Å, 2 Ba at 2.59–2.64 Å
F ×2 at 0.2337 0.2318 0.8204; neighbours 1 Y at 2.27 Å, 2 Ba at 2.70–2.78 Å
F ×2 at 0.5021 0.1368 0.4173; neighbours 1 Y at 2.19 Å, 2 Ba at 2.63–2.65 Å
Volume 104.2 Å³ per formula unit, formation energy -30.31 eV per formula unit

---

## Relaxed crystal structures (±5 kJ/mol per atom)

PdCl2
Space group P-1 (No. 2), 18 atoms in the conventional cell
Cell: a = 4.886 Å, b = 8.925 Å, c = 9.525 Å, α = 86.00 °, β = 85.50 °, γ = 85.06 °
Pd ×2 at 0.5150 0.9260 0.1927; neighbours 4 Cl at 2.34–2.46 Å
Pd ×2 at 0.9333 0.8347 0.7205; neighbours 4 Cl at 2.31–2.39 Å
Pd ×2 at 0.7606 0.3711 0.5464; neighbours 4 Cl at 2.28–2.39 Å
Cl ×2 at 0.5648 0.8195 0.8864; neighbours 2 Pd at 2.31–2.35 Å
Cl ×2 at 0.0109 0.9315 0.1989; neighbours 3 Pd at 2.32–2.46 Å
Cl ×2 at 0.4368 0.3276 0.7267; neighbours 2 Pd at 2.28–2.34 Å
Cl ×2 at 0.3013 0.8508 0.5509; neighbours 2 Pd at 2.30–2.33 Å
Cl ×2 at 0.9117 0.5869 0.6434; neighbours 3 Pd at 2.35–2.39 Å
Cl ×2 at 0.8519 0.4297 0.0019; neighbours 1 Cl at 1.99 Å
Volume 68.6 Å³ per formula unit, formation energy -115 kJ/mol

LiCuIn2Te4
Space group I-4 (No. 82), 16 atoms in the conventional cell
Cell: a = 6.258 Å, c = 12.503 Å
Li ×2 at 0.0000 0.5000 0.7500; neighbours 4 Te at 2.69 Å
In ×2 at 0.5000 0.5000 0.5000; neighbours 4 Te at 2.78 Å
In ×2 at 0.5000 0.0000 0.7500; neighbours 4 Te at 2.78 Å
Cu ×2 at 0.0000 0.0000 0.5000; neighbours 4 Te at 2.60 Å
Te ×8 at 0.2434 0.7693 0.3779; neighbours 1 Cu at 2.60 Å, 1 Li at 2.69 Å, 2 In at 2.78 Å
Volume 244.9 Å³ per formula unit, formation energy -426 kJ/mol

CaCd2Cl6O6
Space group P-1 (No. 2), 30 atoms in the conventional cell
Cell: a = 7.942 Å, b = 8.554 Å, c = 10.236 Å, α = 100.86 °, β = 103.12 °, γ = 102.80 °
Ca ×2 at 0.5834 0.7814 0.0265; neighbours 2 O at 2.61–2.63 Å, 5 Cl at 2.63–2.90 Å
Cd ×2 at 0.1850 0.5879 0.6705; neighbours 6 Cl at 2.50–2.76 Å
Cd ×2 at 0.7140 0.5927 0.6734; neighbours 6 Cl at 2.48–3.02 Å
Cl ×2 at 0.3344 0.8789 0.8510; neighbours 1 Cd at 2.64 Å, 2 Ca at 2.74–2.80 Å
Cl ×2 at 0.7981 0.8416 0.8692; neighbours 1 Cd at 2.48 Å, 1 Ca at 2.63 Å
Cl ×2 at 0.9324 0.6920 0.5253; neighbours 3 Cd at 2.64–2.66 Å
Cl ×2 at 0.4231 0.6682 0.5370; neighbours 3 Cd at 2.62–2.69 Å
Cl ×2 at 0.0345 0.5132 0.2022; neighbours 2 Cd at 2.50–2.55 Å
Cl ×2 at 0.5560 0.5241 0.1754; neighbours 2 Cd at 2.76–3.02 Å, 2 Ca at 2.82–2.90 Å
O ×2 at 0.0066 0.0664 0.6949; neighbours 1 O at 1.20 Å
O ×2 at 0.6895 0.1351 0.7485; neighbours 1 O at 1.20 Å
O ×2 at 0.3077 0.9986 0.5289; neighbours 1 O at 1.20 Å
O ×2 at 0.6666 0.8817 0.3779; neighbours 1 O at 1.20 Å
O ×2 at 0.9059 0.8449 0.1933; neighbours 1 O at 1.20 Å, 1 Ca at 2.61 Å
O ×2 at 0.3196 0.7961 0.1405; neighbours 1 O at 1.20 Å, 1 Ca at 2.63 Å
Volume 319.6 Å³ per formula unit, formation energy -1518 kJ/mol

BaIrIn2
Space group Cmcm (No. 63), 16 atoms in the conventional cell
Cell: a = 4.415 Å, b = 11.539 Å, c = 7.955 Å
Ba ×4 at 0.5000 0.4457 0.7500; neighbours 5 Ir at 3.14–4.40 Å, 10 In at 3.52–3.69 Å, 4 Ba at 4.17–4.42 Å
In ×8 at 0.0000 0.3354 0.0553; neighbours 3 Ir at 2.77–2.78 Å, 3 In at 3.09 Å, 5 Ba at 3.52–3.69 Å
Ir ×4 at 0.5000 0.2822 0.2500; neighbours 6 In at 2.77–2.78 Å, 5 Ba at 3.14–4.40 Å
Volume 101.3 Å³ per formula unit, formation energy -166 kJ/mol

Nd2NCl3
Space group Pbcn (No. 60), 24 atoms in the conventional cell
Cell: a = 13.310 Å, b = 6.790 Å, c = 6.153 Å
Nd ×8 at 0.5926 0.8231 0.5059; neighbours 2 N at 2.31 Å, 5 Cl at 2.82–2.96 Å
N ×4 at 0.5000 0.9926 0.2500; neighbours 4 Nd at 2.31 Å
Cl ×8 at 0.2863 0.8488 0.5930; neighbours 3 Nd at 2.82–2.95 Å
Cl ×4 at 0.0000 0.0022 0.2500; neighbours 4 Nd at 2.94–2.96 Å
Volume 139.0 Å³ per formula unit, formation energy -1402 kJ/mol

Ti2RuOs
Space group Fm-3m (No. 225), 16 atoms in the conventional cell
Cell: a = 6.138 Å
Ti ×8 at 0.2500 0.2500 0.7500; neighbours 4 Ru at 2.66 Å, 4 Os at 2.66 Å, 6 Ti at 3.07 Å
Os ×4 at 0.0000 0.5000 0.5000; neighbours 8 Ti at 2.66 Å, 6 Ru at 3.07 Å
Ru ×4 at 0.0000 0.0000 0.5000; neighbours 8 Ti at 2.66 Å, 6 Os at 3.07 Å
Volume 57.8 Å³ per formula unit, formation energy -276 kJ/mol
Same arrangement of atoms: FeCo2Ga, CrCo2Ga, LiZrIr2, BaSrYb2

SbNO2F6
Space group Cmmm (No. 65), 20 atoms in the conventional cell
Cell: a = 6.777 Å, b = 7.174 Å, c = 5.552 Å
Sb ×2 at 0.0000 0.0000 0.5000; neighbours 6 F at 1.87 Å
N ×2 at 0.5000 0.0000 0.0000; neighbours 2 O at 1.11 Å
O ×4 at 0.0000 0.3448 0.0000; neighbours 1 N at 1.11 Å
F ×8 at 0.1936 0.0000 0.7430; neighbours 1 Sb at 1.88 Å
F ×4 at 0.0000 0.7393 0.5000; neighbours 1 Sb at 1.87 Å
Volume 135.0 Å³ per formula unit, formation energy -1661 kJ/mol

XeSb2ClF11
Space group Pna2_1 (No. 33), 120 atoms in the conventional cell
Cell: a = 17.669 Å, b = 7.287 Å, c = 16.952 Å
Sb ×4 at 0.3305 0.1470 0.4144; neighbours 6 F at 1.85–2.03 Å
Sb ×4 at 0.1991 0.5646 0.3850; neighbours 6 F at 1.85–2.04 Å
Sb ×4 at 0.0362 0.4394 0.1568; neighbours 6 F at 1.85–2.03 Å
Sb ×4 at 0.9054 0.8605 0.1369; neighbours 6 F at 1.85–2.02 Å
Xe ×4 at 0.4766 0.6536 0.3920; neighbours 1 Cl at 2.29 Å
Xe ×4 at 0.7598 0.3467 0.1622; neighbours 1 Cl at 2.29 Å
Cl ×4 at 0.5438 0.3857 0.3816; neighbours 1 Xe at 2.29 Å
Cl ×4 at 0.6929 0.6163 0.1584; neighbours 1 Xe at 2.29 Å
F ×4 at 0.3905 0.2783 0.4847; neighbours 1 Sb at 1.86 Å
F ×4 at 0.2862 0.0195 0.4968; neighbours 1 Sb at 1.85 Å
F ×4 at 0.2607 0.0489 0.3442; neighbours 1 Sb at 1.86 Å
F ×4 at 0.2521 0.3445 0.4342; neighbours 2 Sb at 2.03 Å
F ×4 at 0.3663 0.2967 0.3334; neighbours 1 Sb at 1.87 Å
F ×4 at 0.4046 0.9681 0.3950; neighbours 1 Sb at 1.88 Å
F ×4 at 0.1104 0.4287 0.3978; neighbours 1 Sb at 1.87 Å
F ×4 at 0.1487 0.7632 0.3412; neighbours 1 Sb at 1.85 Å
F ×4 at 0.2956 0.6663 0.3805; neighbours 1 Sb at 1.86 Å
F ×4 at 0.1890 0.6490 0.4879; neighbours 1 Sb at 1.86 Å
F ×4 at 0.2154 0.4484 0.2889; neighbours 1 Sb at 1.86 Å
F ×4 at 0.9389 0.3421 0.1577; neighbours 1 Sb at 1.86 Å
F ×4 at 0.0847 0.2296 0.1926; neighbours 1 Sb at 1.85 Å
F ×4 at 0.9873 0.6734 0.1159; neighbours 2 Sb at 2.02 Å
F ×4 at 0.1264 0.5713 0.1494; neighbours 1 Sb at 1.87 Å
F ×4 at 0.0204 0.5371 0.2567; neighbours 1 Sb at 1.86 Å
F ×4 at 0.0457 0.3770 0.0508; neighbours 1 Sb at 1.86 Å
F ×4 at 0.8504 0.7370 0.0604; neighbours 1 Sb at 1.85 Å
F ×4 at 0.9699 0.9559 0.2130; neighbours 1 Sb at 1.86 Å
F ×4 at 0.9528 0.0016 0.0603; neighbours 1 Sb at 1.86 Å
F ×4 at 0.8677 0.6989 0.2125; neighbours 1 Sb at 1.86 Å
F ×4 at 0.8286 0.0332 0.1553; neighbours 1 Sb at 1.88 Å
Volume 272.8 Å³ per formula unit, formation energy -2846 kJ/mol